Relaxed crystal structures (calculated, from a machine-learned potential, ±1.2 kcal/mol per atom)

CaSm8Se12
Space group Cc (No. 9), 84 atoms in the conventional cell
Cell: a = 12.413 Å, b = 12.418 Å, c = 14.544 Å, β = 115.25 °
Ca ×4 at 0.4791 0.5623 0.8335
Sm ×4 at 0.4386 0.3134 0.9999
Sm ×4 at 0.3112 0.9372 0.9989
Sm ×4 at 0.5833 0.8730 0.9170
Sm ×4 at 0.2477 0.1232 0.7498
Sm ×4 at 0.2719 0.8117 0.6677
Sm ×4 at 0.6037 0.1869 0.8331
Sm ×4 at 0.6476 0.9387 0.6669
Sm ×4 at 0.4171 0.3762 0.5834
Se ×4 at 0.4761 0.0720 0.9512
Se ×4 at 0.7619 0.9987 0.8823
Se ×4 at 0.2290 0.1775 0.9524
Se ×4 at 0.5356 0.7527 0.7143
Se ×4 at 0.4307 0.0004 0.7153
Se ×4 at 0.3670 0.7492 0.8831
Se ×4 at 0.8095 0.0746 0.6174
Se ×4 at 0.1410 0.9246 0.7843
Se ×4 at 0.0996 0.9995 0.5499
Se ×4 at 0.5586 0.1765 0.6176
Se ×4 at 0.3903 0.3196 0.7836
Se ×4 at 0.7006 0.7504 0.5484
Volume 506.9 Å³ per formula unit, formation energy -1086 kcal/mol

CaSi2
Space group P6/mmm (No. 191), 3 atoms in the conventional cell
Cell: a = 4.060 Å, c = 4.259 Å
Ca ×1 at 0.0000 0.0000 0.0000
Si ×2 at 0.3333 0.6667 0.5000
Volume 60.8 Å³ per formula unit, formation energy -17 kcal/mol
Same arrangement of atoms: NbB2, TiB2, YbSi2, CeGa2